# Relaxed crystal structures (calculated, ±0.05 eV per atom)

### Mg5Si9
Space group P1 (No. 1), 28 atoms in the conventional cell
Cell: a = 5.733 Å, b = 7.451 Å, c = 13.371 Å, α = 87.82 °, β = 79.22 °, γ = 69.96 °
Mg ×1; neighbours 5 Si at 2.69–3.15 Å, 4 Mg at 3.00–3.40 Å
Mg ×1; neighbours 6 Si at 2.77–3.13 Å, 2 Mg at 3.00–3.39 Å
Mg ×1; neighbours 6 Si at 2.69–3.10 Å, 5 Mg at 2.84–3.24 Å
Mg ×1; neighbours 6 Si at 2.81–3.09 Å, 4 Mg at 3.09–3.39 Å
Mg ×1; neighbours 6 Si at 2.73–3.03 Å, 4 Mg at 2.84–3.13 Å
Mg ×1; neighbours 6 Si at 2.54–2.90 Å, 3 Mg at 3.00–3.24 Å
Mg ×1; neighbours 7 Si at 2.70–3.10 Å, 3 Mg at 2.90–3.24 Å
Mg ×1; neighbours 5 Si at 2.75–3.03 Å, 4 Mg at 2.96–3.40 Å
Mg ×1; neighbours 4 Si at 2.70–3.05 Å, 2 Mg at 3.24–3.25 Å
Mg ×1; neighbours 4 Si at 2.61–2.91 Å, 5 Mg at 2.90–3.25 Å
Si ×1; neighbours 4 Si at 2.38–2.53 Å, 2 Mg at 2.90–3.09 Å
Si ×1; neighbours 2 Si at 2.33 Å, 4 Mg at 2.61–2.94 Å
Si ×1; neighbours 2 Si at 2.37–2.43 Å, 5 Mg at 2.62–2.83 Å
Si ×1; neighbours 3 Si at 2.36–2.50 Å, 3 Mg at 2.74–2.76 Å
Si ×1; neighbours 3 Si at 2.38–2.41 Å, 2 Mg at 2.87–2.98 Å
Si ×1; neighbours 3 Si at 2.40–2.47 Å, 3 Mg at 2.96–3.10 Å
Si ×1; neighbours 3 Si at 2.36–2.41 Å, 2 Mg at 2.76 Å
Si ×1; neighbours 3 Si at 2.34–2.47 Å, 3 Mg at 2.71–3.15 Å
Si ×1; neighbours 4 Si at 2.36–2.42 Å, 1 Mg at 3.10 Å
Si ×1; neighbours 3 Si at 2.43 Å, 3 Mg at 2.66–2.73 Å
Si ×1; neighbours 2 Si at 2.38–2.47 Å, 5 Mg at 2.74–2.91 Å
Si ×1; neighbours 2 Si at 2.37–2.40 Å, 4 Mg at 2.66–3.05 Å
Si ×1; neighbours 4 Si at 2.37–2.53 Å, 2 Mg at 2.80–2.91 Å
Si ×1; neighbours 3 Si at 2.33–2.36 Å, 2 Mg at 2.69–2.74 Å
Si ×1; neighbours 4 Si at 2.33–2.40 Å, 1 Mg at 3.08 Å
Si ×1; neighbours 4 Si at 2.33–2.45 Å, 2 Mg at 3.05–3.09 Å
Si ×1; neighbours 3 Si at 2.44–2.50 Å, 5 Mg at 2.75–3.03 Å
Si ×1; neighbours 2 Si at 2.38–2.50 Å, 6 Mg at 2.54–3.13 Å
Volume 263.4 Å³ per formula unit, formation energy 2.24 eV per formula unit

### MgSi2
Space group P1 (No. 1), 24 atoms in the conventional cell
Cell: a = 6.263 Å, b = 6.382 Å, c = 11.300 Å, α = 91.17 °, β = 90.22 °, γ = 91.12 °
Mg ×1; neighbours 6 Si at 2.70–2.93 Å, 4 Mg at 3.20–3.25 Å
Mg ×1; neighbours 6 Si at 2.68–3.06 Å, 4 Mg at 3.06–3.48 Å
Mg ×1; neighbours 5 Si at 2.67–3.02 Å, 3 Mg at 3.09–3.40 Å
Mg ×1; neighbours 5 Si at 2.72–2.83 Å, 4 Mg at 2.97–3.41 Å
Mg ×1; neighbours 7 Si at 2.68–3.09 Å, 4 Mg at 3.09–3.40 Å
Mg ×1; neighbours 6 Si at 2.68–2.90 Å, 4 Mg at 3.01–3.48 Å
Mg ×1; neighbours 7 Si at 2.70–3.06 Å, 3 Mg at 3.14–3.24 Å
Mg ×1; neighbours 7 Si at 2.62–3.01 Å, 4 Mg at 2.97–3.42 Å
Si ×1; neighbours 4 Si at 2.38–2.46 Å, 2 Mg at 2.88–2.93 Å
Si ×1; neighbours 3 Si at 2.37–2.44 Å, 4 Mg at 2.78–3.02 Å
Si ×1; neighbours 2 Si at 2.38 Å, 4 Mg at 2.68–2.95 Å
Si ×1; neighbours 4 Si at 2.33–2.51 Å, 2 Mg at 2.83–2.90 Å
Si ×1; neighbours 3 Si at 2.39–2.42 Å, 4 Mg at 2.75–2.98 Å
Si ×1; neighbours 3 Si at 2.33–2.41 Å, 3 Mg at 2.71–3.01 Å
Si ×1; neighbours 3 Si at 2.38–2.40 Å, 3 Mg at 2.77–2.96 Å
Si ×1; neighbours 3 Si at 2.37–2.43 Å, 3 Mg at 2.68–3.09 Å
Si ×1; neighbours 3 Si at 2.38–2.43 Å, 4 Mg at 2.71–3.02 Å
Si ×1; neighbours 3 Si at 2.36–2.41 Å, 2 Mg at 2.71–2.78 Å
Si ×1; neighbours 3 Si at 2.34–2.39 Å, 2 Mg at 2.70–2.93 Å
Si ×1; neighbours 2 Si at 2.39–2.42 Å, 4 Mg at 2.62–3.05 Å
Si ×1; neighbours 3 Si at 2.34–2.46 Å, 2 Mg at 2.70–3.06 Å
Si ×1; neighbours 3 Si at 2.37–2.51 Å, 3 Mg at 2.68–2.83 Å
Si ×1; neighbours 3 Si at 2.39–2.44 Å, 4 Mg at 2.67–3.02 Å
Si ×1; neighbours 3 Si at 2.36–2.46 Å, 3 Mg at 2.72–3.06 Å
Volume 56.4 Å³ per formula unit, formation energy 0.39 eV per formula unit

### Mg2Si3
Space group Cm (No. 8), 40 atoms in the conventional cell
Cell: a = 40.107 Å, b = 3.653 Å, c = 5.229 Å, β = 90.07 °
Mg ×2; neighbours 6 Si at 2.68–2.87 Å, 4 Mg at 3.41–3.52 Å
Mg ×2; neighbours 5 Si at 2.59–2.96 Å, 2 Mg at 3.28 Å
Mg ×2; neighbours 8 Si at 2.83–2.97 Å
Mg ×2; neighbours 8 Si at 2.72–2.98 Å
Mg ×2; neighbours 6 Si at 2.70–2.97 Å, 3 Mg at 3.19–3.28 Å
Mg ×2; neighbours 6 Si at 2.69–2.87 Å, 6 Mg at 3.41–3.52 Å
Mg ×2; neighbours 8 Si at 2.78–2.99 Å, 1 Mg at 3.19 Å
Mg ×2; neighbours 8 Si at 2.77–2.99 Å, 2 Mg at 3.51 Å
Si ×2; neighbours 3 Si at 2.35–2.39 Å, 4 Mg at 2.85–2.93 Å
Si ×2; neighbours 3 Si at 2.35–2.43 Å, 4 Mg at 2.72–2.95 Å
Si ×2; neighbours 3 Si at 2.38 Å, 4 Mg at 2.82–2.88 Å
Si ×2; neighbours 3 Si at 2.38–2.43 Å, 5 Mg at 2.75–2.98 Å
Si ×2; neighbours 3 Si at 2.36–2.40 Å, 3 Mg at 2.70–2.99 Å
Si ×2; neighbours 2 Si at 2.37 Å, 6 Mg at 2.69–2.99 Å
Si ×2; neighbours 3 Si at 2.36–2.40 Å, 4 Mg at 2.82–2.87 Å
Si ×2; neighbours 3 Si at 2.36–2.39 Å, 4 Mg at 2.78–2.97 Å
Si ×2; neighbours 2 Si at 2.36 Å, 5 Mg at 2.65–2.88 Å
Si ×2; neighbours 3 Si at 2.37–2.39 Å, 4 Mg at 2.77–2.90 Å
Si ×2; neighbours 2 Si at 2.38 Å, 6 Mg at 2.68–2.97 Å
Si ×2; neighbours 2 Si at 2.38 Å, 6 Mg at 2.59–2.96 Å
Volume 95.8 Å³ per formula unit, formation energy 0.19 eV per formula unit

### MgSi2
Space group P1 (No. 1), 12 atoms in the conventional cell
Cell: a = 5.493 Å, b = 5.741 Å, c = 7.462 Å, α = 84.53 °, β = 80.87 °, γ = 72.50 °
Mg ×1; neighbours 7 Si at 2.73–3.08 Å, 3 Mg at 3.02–3.38 Å
Mg ×1; neighbours 7 Si at 2.69–3.03 Å, 2 Mg at 3.01–3.14 Å
Mg ×1; neighbours 8 Si at 2.77–3.14 Å, 3 Mg at 3.01–3.08 Å
Mg ×1; neighbours 6 Si at 2.78–3.03 Å, 2 Mg at 3.08–3.38 Å
Si ×1; neighbours 4 Si at 2.35–2.45 Å, 1 Mg at 2.73 Å
Si ×1; neighbours 3 Si at 2.41–2.60 Å, 5 Mg at 2.77–3.08 Å
Si ×1; neighbours 3 Si at 2.43 Å, 4 Mg at 2.91–3.14 Å
Si ×1; neighbours 3 Si at 2.37–2.45 Å, 3 Mg at 2.81–3.03 Å
Si ×1; neighbours 3 Si at 2.35–2.60 Å, 4 Mg at 2.69–3.06 Å
Si ×1; neighbours 2 Si at 2.39–2.41 Å, 4 Mg at 2.73–3.03 Å
Si ×1; neighbours 4 Si at 2.35–2.43 Å, 2 Mg at 2.77–3.03 Å
Si ×1; neighbours 2 Si at 2.37–2.41 Å, 5 Mg at 2.77–2.95 Å
Volume 55.3 Å³ per formula unit, formation energy 0.55 eV per formula unit


# Relaxed crystal structures (±5 kJ/mol per atom)

### Mg9Si5
Space group P1 (No. 1), 28 atoms in the conventional cell
Cell: a = 7.125 Å, b = 8.120 Å, c = 10.908 Å, α = 94.45 °, β = 96.91 °, γ = 115.19 °
Mg ×1 at 0.6987 0.1736 0.2677
Mg ×1 at 0.4209 0.1658 0.4856
Mg ×1 at 0.6513 0.7966 0.3502
Mg ×1 at 0.6178 0.5708 0.6435
Mg ×1 at 0.0349 0.7954 0.4969
Mg ×1 at 0.9337 0.3995 0.5876
Mg ×1 at 0.3133 0.9015 0.7670
Mg ×1 at 0.7391 0.0159 0.9443
Mg ×1 at 0.5740 0.4722 0.9150
Mg ×1 at 0.0680 0.0218 0.2337
Mg ×1 at 0.2303 0.1211 0.9812
Mg ×1 at 0.3431 0.7908 0.0713
Mg ×1 at 0.6969 0.9812 0.6248
Mg ×1 at 0.2259 0.4351 0.3795
Mg ×1 at 0.2011 0.2144 0.7092
Mg ×1 at 0.4512 0.4349 0.1661
Mg ×1 at 0.9860 0.4369 0.9002
Mg ×1 at 0.9447 0.5912 0.2101
Si ×1 at 0.9372 0.8810 0.7808
Si ×1 at 0.9919 0.1140 0.4701
Si ×1 at 0.7037 0.7602 0.1040
Si ×1 at 0.9620 0.7659 0.9761
Si ×1 at 0.6145 0.2429 0.7355
Si ×1 at 0.3293 0.8755 0.3172
Si ×1 at 0.3136 0.5779 0.7857
Si ×1 at 0.0265 0.3044 0.1238
Si ×1 at 0.6708 0.4776 0.3964
Si ×1 at 0.3192 0.6820 0.5767
Volume 280.5 Å³ per formula unit, formation energy -50 kJ/mol

### Mg5Si9
Space group P1 (No. 1), 28 atoms in the conventional cell
Cell: a = 5.808 Å, b = 6.994 Å, c = 14.087 Å, α = 83.45 °, β = 89.39 °, γ = 67.49 °
Mg ×1 at 0.6823 0.3368 0.3042
Mg ×1 at 0.1675 0.8182 0.5660
Mg ×1 at 0.0614 0.5227 0.4545
Mg ×1 at 0.6703 0.8001 0.5856
Mg ×1 at 0.2916 0.0764 0.4011
Mg ×1 at 0.7295 0.2671 0.5442
Mg ×1 at 0.9642 0.2996 0.8715
Mg ×1 at 0.2924 0.6462 0.1260
Mg ×1 at 0.5689 0.1214 0.7538
Mg ×1 at 0.8790 0.4133 0.0982
Si ×1 at 0.0447 0.6330 0.9606
Si ×1 at 0.2723 0.0501 0.0374
Si ×1 at 0.1168 0.9839 0.7638
Si ×1 at 0.0117 0.8095 0.2882
Si ×1 at 0.1223 0.4964 0.6714
Si ×1 at 0.4317 0.7692 0.2761
Si ×1 at 0.5098 0.7034 0.8118
Si ×1 at 0.3706 0.1055 0.1937
Si ×1 at 0.5293 0.5055 0.6857
Si ×1 at 0.5189 0.6378 0.4407
Si ×1 at 0.7836 0.0604 0.1640
Si ×1 at 0.9086 0.9771 0.0082
Si ×1 at 0.9241 0.7117 0.7947
Si ×1 at 0.1050 0.4262 0.2669
Si ×1 at 0.4854 0.5164 0.9626
Si ×1 at 0.5130 0.1801 0.9312
Si ×1 at 0.8125 0.9754 0.4233
Si ×1 at 0.2326 0.1567 0.6149
Volume 262.4 Å³ per formula unit, formation energy 206 kJ/mol

### MgSi2
Space group Cm (No. 8), 24 atoms in the conventional cell
Cell: a = 10.341 Å, b = 3.674 Å, c = 12.449 Å, β = 110.24 °
Mg ×2 at 0.4486 0.5000 0.8120
Mg ×2 at 0.2944 0.0000 0.1369
Mg ×2 at 0.2652 0.0000 0.3735
Mg ×2 at 0.6849 0.5000 0.6760
Si ×2 at 0.5495 0.5000 0.1731
Si ×2 at 0.7878 0.5000 0.9096
Si ×2 at 0.3142 0.5000 0.5715
Si ×2 at 0.4609 0.5000 0.3265
Si ×2 at 0.6541 0.0000 0.9317
Si ×2 at 0.5146 0.0000 0.0493
Si ×2 at 0.5716 0.0000 0.4468
Si ×2 at 0.4684 0.0000 0.5933
Volume 55.5 Å³ per formula unit, formation energy 32 kJ/mol

### MgSi
Space group P4/mmm (No. 123), 2 atoms in the conventional cell
Cell: a = 2.952 Å, c = 3.943 Å
Mg ×1 at 0.0000 0.0000 0.0000
Si ×1 at 0.5000 0.5000 0.5000
Volume 34.4 Å³ per formula unit, formation energy 23 kJ/mol

### Mg2Si3
Space group P-1 (No. 2), 10 atoms in the conventional cell
Cell: a = 4.317 Å, b = 5.240 Å, c = 8.725 Å, α = 76.51 °, β = 75.85 °, γ = 68.17 °
Mg ×2 at 0.6911 0.2334 0.9032
Mg ×2 at 0.4685 0.8506 0.6873
Si ×2 at 0.8546 0.2174 0.5572
Si ×2 at 0.7921 0.5741 0.3330
Si ×2 at 0.9383 0.6809 0.8879
Volume 87.7 Å³ per formula unit, formation energy 42 kJ/mol

### Mg4Si7
Space group P1 (No. 1), 22 atoms in the conventional cell
Cell: a = 3.967 Å, b = 6.857 Å, c = 14.960 Å, α = 97.23 °, β = 97.39 °, γ = 91.75 °
Mg ×1 at 0.8897 0.3504 0.0836
Mg ×1 at 0.1102 0.8343 0.4880
Mg ×1 at 0.6607 0.7222 0.6352
Mg ×1 at 0.5389 0.9694 0.3464
Mg ×1 at 0.9307 0.9384 0.1666
Mg ×1 at 0.1129 0.2250 0.8960
Mg ×1 at 0.6683 0.1676 0.5761
Mg ×1 at 0.5711 0.5029 0.4222
Si ×1 at 0.3842 0.7237 0.0513
Si ×1 at 0.3787 0.0787 0.0563
Si ×1 at 0.8418 0.6048 0.9639
Si ×1 at 0.7469 0.8630 0.8736
Si ×1 at 0.0933 0.1999 0.4444
Si ×1 at 0.1267 0.4822 0.5554
Si ×1 at 0.1981 0.7866 0.7824
Si ×1 at 0.4456 0.2454 0.2088
Si ×1 at 0.0053 0.6672 0.2988
Si ×1 at 0.5611 0.2744 0.7643
Si ×1 at 0.2216 0.0054 0.6700
Si ×1 at 0.4485 0.6107 0.1993
Si ×1 at 0.9924 0.3037 0.2995
Si ×1 at 0.0767 0.4442 0.7143
Volume 199.9 Å³ per formula unit, formation energy 148 kJ/mol

### MgSi2
Space group Pm (No. 6), 12 atoms in the conventional cell
Cell: a = 5.269 Å, b = 3.677 Å, c = 12.123 Å, β = 102.22 °
Mg ×1 at 0.2660 0.0000 0.7992
Mg ×1 at 0.6321 0.5000 0.0479
Mg ×1 at 0.9826 0.0000 0.2821
Mg ×1 at 0.7229 0.5000 0.6989
Si ×1 at 0.1658 0.5000 0.1394
Si ×1 at 0.0819 0.5000 0.9396
Si ×1 at 0.3914 0.0000 0.5706
Si ×1 at 0.8352 0.5000 0.4259
Si ×1 at 0.7903 0.0000 0.8896
Si ×1 at 0.4405 0.0000 0.2010
Si ×1 at 0.5543 0.0000 0.4048
Si ×1 at 0.1368 0.5000 0.6011
Volume 57.4 Å³ per formula unit, formation energy 24 kJ/mol

### Mg4Si3
Space group P1 (No. 1), 28 atoms in the conventional cell
Cell: a = 6.695 Å, b = 7.575 Å, c = 11.989 Å, α = 78.38 °, β = 83.12 °, γ = 67.19 °
Mg ×1 at 0.3810 0.9912 0.9787
Mg ×1 at 0.7131 0.3477 0.9098
Mg ×1 at 0.6394 0.2281 0.3541
Mg ×1 at 0.2015 0.5405 0.2557
Mg ×1 at 0.7499 0.0215 0.7813
Mg ×1 at 0.2688 0.7028 0.8477
Mg ×1 at 0.1880 0.1278 0.3921
Mg ×1 at 0.9621 0.8047 0.4337
Mg ×1 at 0.5422 0.9656 0.5830
Mg ×1 at 0.0409 0.5759 0.6808
Mg ×1 at 0.9878 0.2377 0.1269
Mg ×1 at 0.4581 0.6896 0.4197
Mg ×1 at 0.5778 0.4901 0.6604
Mg ×1 at 0.1395 0.1375 0.7409
Mg ×1 at 0.8692 0.6669 0.9889
Mg ×1 at 0.7812 0.9266 0.1769
Si ×1 at 0.1925 0.8665 0.6073
Si ×1 at 0.2706 0.3834 0.4954
Si ×1 at 0.9888 0.9839 0.9571
Si ×1 at 0.5427 0.3707 0.1259
Si ×1 at 0.3609 0.3160 0.8143
Si ×1 at 0.6654 0.7043 0.7987
Si ×1 at 0.8265 0.5124 0.2774
Si ×1 at 0.1955 0.9001 0.2479
Si ×1 at 0.8797 0.4558 0.4837
Si ×1 at 0.8539 0.1318 0.5577
Si ×1 at 0.2741 0.3742 0.0088
Si ×1 at 0.5246 0.6897 0.1590
Volume 137.1 Å³ per formula unit, formation energy 12 kJ/mol